# Crystal structures (calculated, ±3 kJ/mol per atom)

Ca8Mn7TiO23
Space group P4mm (No. 99), 39 atoms in the conventional cell
Cell: a = 7.511 Å, c = 7.490 Å
Ca ×4 at 0.7610 0.7610 0.2511; neighbours 11 O at 2.54–2.66 Å
Ca ×4 at 0.7608 0.7608 0.7441; neighbours 12 O at 2.54–2.89 Å
Ti ×1 at 0.5000 0.5000 0.9859; neighbours 5 O at 1.73–1.89 Å
Mn ×1 at 0.5000 0.5000 0.4933; neighbours 5 O at 1.87–1.96 Å
Mn ×2 at 0.5000 0.0000 0.0064; neighbours 6 O at 1.83–1.91 Å
Mn ×2 at 0.5000 0.0000 0.4964; neighbours 6 O at 1.84–1.91 Å
Mn ×1 at 0.0000 0.0000 0.9996; neighbours 6 O at 1.87 Å
Mn ×1 at 0.0000 0.0000 0.4998; neighbours 6 O at 1.87 Å
O ×1 at 0.5000 0.5000 0.7544; neighbours 1 Ti at 1.73 Å, 1 Mn at 1.96 Å, 4 Ca at 2.77 Å
O ×2 at 0.5000 0.0000 0.2511; neighbours 2 Mn at 1.83 Å, 4 Ca at 2.66 Å
O ×2 at 0.5000 0.0000 0.7514; neighbours 2 Mn at 1.91 Å, 4 Ca at 2.66 Å
O ×1 at 0.0000 0.0000 0.2502; neighbours 2 Mn at 1.87 Å, 4 Ca at 2.54 Å
O ×1 at 0.0000 0.0000 0.7498; neighbours 2 Mn at 1.87 Å, 4 Ca at 2.54 Å
O ×4 at 0.7489 0.5000 0.0268; neighbours 1 Mn at 1.89 Å, 1 Ti at 1.89 Å, 4 Ca at 2.58–2.89 Å
O ×4 at 0.7487 0.5000 0.4786; neighbours 2 Mn at 1.87–1.89 Å, 4 Ca at 2.60–2.79 Å
O ×4 at 0.7500 0.0000 0.9978; neighbours 2 Mn at 1.88 Å, 4 Ca at 2.61 Å
O ×4 at 0.7505 0.0000 0.5032; neighbours 2 Mn at 1.87 Å, 4 Ca at 2.55–2.61 Å
Volume 422.5 Å³ per formula unit, formation energy -9851 kJ/mol

Ca5Y3Mn3Ti5O24
Space group P1 (No. 1), 40 atoms in the conventional cell
Cell: a = 5.318 Å, b = 5.551 Å, c = 15.041 Å, α = 90.15 °, β = 90.09 °, γ = 90.73 °
Ca ×1 at 0.0105 0.0492 0.6232; neighbours 9 O at 2.31–3.03 Å
Ca ×1 at 0.0155 0.0594 0.1284; neighbours 9 O at 2.29–3.11 Å
Ca ×1 at 0.4922 0.5523 0.6236; neighbours 9 O at 2.29–3.09 Å
Ca ×1 at 0.5082 0.4552 0.8729; neighbours 9 O at 2.34–3.03 Å
Ca ×1 at 0.9924 0.9563 0.8717; neighbours 9 O at 2.30–3.07 Å
Y ×1 at 0.4872 0.5704 0.1298; neighbours 9 O at 2.24–3.16 Å
Y ×1 at 0.5148 0.4266 0.3735; neighbours 9 O at 2.26–3.18 Å
Y ×1 at 0.9814 0.9262 0.3737; neighbours 9 O at 2.25–3.19 Å
Ti ×1 at 0.0109 0.5003 0.7486; neighbours 6 O at 1.88–2.07 Å
Ti ×1 at 0.0075 0.4943 0.5006; neighbours 6 O at 1.85–2.03 Å
Ti ×1 at 0.5112 0.9949 0.7489; neighbours 6 O at 1.90–2.09 Å
Ti ×1 at 0.5071 0.0225 0.0014; neighbours 6 O at 1.87–2.10 Å
Ti ×1 at 0.9920 0.5174 0.0014; neighbours 6 O at 1.87–2.11 Å
Mn ×1 at 0.0026 0.4940 0.2498; neighbours 6 O at 1.89–2.11 Å
Mn ×1 at 0.4974 0.9994 0.2508; neighbours 6 O at 1.87–2.15 Å
Mn ×1 at 0.4937 0.9931 0.4994; neighbours 6 O at 1.93–2.13 Å
O ×1 at 0.0745 0.5226 0.8760; neighbours 2 Ti at 1.94 Å, 3 Ca at 2.34–3.03 Å
O ×1 at 0.1042 0.5268 0.3742; neighbours 1 Mn at 1.95 Å, 1 Ti at 1.98 Å, 3 Y at 2.26–3.18 Å
O ×1 at 0.2008 0.7930 0.7300; neighbours 2 Ti at 1.92–2.00 Å, 3 Ca at 2.38–2.61 Å
O ×1 at 0.1914 0.8010 0.5189; neighbours 1 Mn at 1.94 Å, 1 Ti at 1.97 Å, 2 Ca at 2.31–2.65 Å, 1 Y at 2.55 Å
O ×1 at 0.2126 0.8106 0.2266; neighbours 2 Mn at 1.87–2.10 Å, 1 Ca at 2.29 Å, 2 Y at 2.47–2.62 Å
O ×1 at 0.2109 0.7844 0.0257; neighbours 2 Ti at 1.91–2.08 Å, 2 Ca at 2.41–2.77 Å, 1 Y at 2.46 Å
O ×1 at 0.3009 0.3215 0.2271; neighbours 2 Mn at 1.89–2.11 Å, 2 Y at 2.24–2.54 Å, 1 Ca at 2.56 Å
O ×1 at 0.2852 0.2960 0.7303; neighbours 2 Ti at 1.88–2.09 Å, 3 Ca at 2.41–2.60 Å
O ×1 at 0.2934 0.3156 0.5196; neighbours 1 Ti at 1.85 Å, 1 Mn at 2.12 Å, 2 Ca at 2.29–2.62 Å, 1 Y at 2.57 Å
O ×1 at 0.3067 0.2980 0.0259; neighbours 2 Ti at 1.91–2.11 Å, 1 Y at 2.36 Å, 2 Ca at 2.55–2.68 Å
O ×1 at 0.4198 0.0221 0.8767; neighbours 2 Ti at 1.93–1.99 Å, 3 Ca at 2.30–3.07 Å
O ×1 at 0.3932 0.0274 0.3770; neighbours 2 Mn at 1.93–1.98 Å, 3 Y at 2.25–3.19 Å
O ×1 at 0.5746 0.9771 0.6242; neighbours 1 Ti at 1.91 Å, 1 Mn at 1.93 Å, 3 Ca at 2.35–3.03 Å
O ×1 at 0.5908 0.9705 0.1241; neighbours 1 Ti at 1.92 Å, 1 Mn at 1.98 Å, 1 Y at 2.28 Å, 2 Ca at 2.31–3.11 Å
O ×1 at 0.7054 0.7017 0.9816; neighbours 2 Ti at 1.87–2.10 Å, 2 Ca at 2.36–2.65 Å, 1 Y at 2.61 Å
O ×1 at 0.7028 0.7155 0.7705; neighbours 2 Ti at 1.90–2.07 Å, 3 Ca at 2.35–2.63 Å
O ×1 at 0.7118 0.6849 0.4686; neighbours 1 Ti at 1.97 Å, 1 Mn at 2.13 Å, 2 Y at 2.27–2.42 Å, 1 Ca at 2.71 Å
O ×1 at 0.7098 0.6782 0.2746; neighbours 2 Mn at 1.91–2.15 Å, 3 Y at 2.28–2.54 Å
O ×1 at 0.8001 0.2026 0.9784; neighbours 2 Ti at 1.87–2.04 Å, 3 Ca at 2.35–2.66 Å
O ×1 at 0.7845 0.2129 0.7704; neighbours 2 Ti at 1.91–2.01 Å, 3 Ca at 2.37–2.68 Å
O ×1 at 0.7969 0.1962 0.4727; neighbours 1 Mn at 2.00 Å, 1 Ti at 2.03 Å, 2 Y at 2.34–2.48 Å, 1 Ca at 2.67 Å
O ×1 at 0.7893 0.1815 0.2800; neighbours 2 Mn at 1.89–2.11 Å, 2 Y at 2.25–2.45 Å, 1 Ca at 2.67 Å
O ×1 at 0.9152 0.4770 0.6248; neighbours 2 Ti at 1.93 Å, 3 Ca at 2.29–3.09 Å
O ×1 at 0.9004 0.4714 0.1242; neighbours 1 Ti at 1.93 Å, 1 Mn at 1.97 Å, 2 Y at 2.27–3.16 Å, 1 Ca at 2.38 Å
Volume 443.9 Å³ per formula unit, formation energy -12732 kJ/mol